# Reaction energies between solids at 0 K (computed, from a machine-learned potential)

Sc2Se3 + 2 NdN -> 2 ScN + Nd2Se3
Formation energies (kcal/mol): Sc2Se3 -227.13; NdN -72.85; ScN -98.50; Nd2Se3 -254.29.
ΔE = 2×(-98.50) + 1×(-254.29) − 1×(-227.13) − 2×(-72.85) ≈ -78 ± 7 kcal/mol

4 ScN + 3 ZrS2 -> 2 Sc2S3 + Zr3N4
Formation energies (kcal/mol): ScN -98.5; ZrS2 -120.6; Sc2S3 -255.4; Zr3N4 -271.7.
ΔE = 2×(-255.4) + 1×(-271.7) − 4×(-98.5) − 3×(-120.6) ≈ -27 ± 13 kcal/mol

* * *

Sc2S3 + Lu2Te3 ⟶ Sc2Te3 + Lu2S3   3 ± 7 kcal/mol
4 K3N + 3 HfCl4 ⟶ 12 KCl + Hf3N4   -996 ± 20 kcal/mol

* * *

2 AgF + BeBr2 = 2 AgBr + BeF2
Formation energies (eV): AgF -2.115; BeBr2 -3.672; AgBr -0.974; BeF2 -10.728.
ΔE = 2×(-0.974) + 1×(-10.728) − 2×(-2.115) − 1×(-3.672) ≈ -4.77 ± 0.05 eV

2 Rb2S + ZrCl4 = 4 RbCl + ZrS2
Formation energies (eV): Rb2S -3.64; ZrCl4 -10.24; RbCl -4.52; ZrS2 -5.23.
ΔE = 4×(-4.52) + 1×(-5.23) − 2×(-3.64) − 1×(-10.24) = -5.79 ± 0.3 eV

BeF2 + MgO = BeO + MgF2
Formation energies (eV): BeF2 -10.728; MgO -6.257; BeO -6.330; MgF2 -11.684.
ΔE = 1×(-6.330) + 1×(-11.684) − 1×(-10.728) − 1×(-6.257) ≈ -1.03 ± 0.08 eV

AlCl3 + ScF3 = AlF3 + ScCl3
Formation energies (eV): AlCl3 -7.37; ScF3 -17.13; AlF3 -15.70; ScCl3 -9.86.
ΔE = 1×(-15.70) + 1×(-9.86) − 1×(-7.37) − 1×(-17.13) = -1.06 ± 0.06 eV